# Relaxed crystal structure (computed, ±0.05 eV per atom)

YbOs2Si2
Space group I4/mmm (No. 139), 10 atoms in the conventional cell
Cell: a = 4.123 Å, c = 9.603 Å
Yb ×2 at 0.5000 0.5000 0.5000; neighbours 10 Si at 3.16–3.59 Å, 8 Os at 3.16 Å, 4 Yb at 4.12 Å
Si ×4 at 0.0000 0.0000 0.3737; neighbours 4 Os at 2.38 Å, 1 Si at 2.43 Å, 5 Yb at 3.16–3.59 Å
Os ×4 at 0.5000 0.0000 0.2500; neighbours 4 Si at 2.38 Å, 4 Os at 2.92 Å, 4 Yb at 3.16 Å
Volume 81.6 Å³ per formula unit, formation energy -2.69 eV per formula unit

* * *

# Relaxed crystal structure (±1.2 kcal/mol per atom)

### Mg3TiNi2
Space group Fd-3m (No. 227), 96 atoms in the conventional cell, origin choice 2
Cell: a = 11.610 Å
Mg ×48 at 0.8750 0.8750 0.6812; neighbours 4 Ni at 2.79–2.93 Å, 2 Ti at 2.94 Å, 8 Mg at 3.05–3.18 Å
Ti ×16 at 0.0000 0.7500 0.2500; neighbours 6 Ni at 2.50 Å, 6 Mg at 2.94 Å
Ni ×32 at 0.7942 0.9558 0.4558; neighbours 3 Ti at 2.50 Å, 3 Ni at 2.65 Å, 6 Mg at 2.79–2.93 Å
Volume 97.8 Å³ per formula unit, formation energy -31 kcal/mol
Same arrangement of atoms: V3Ni2Si, Na3AgIn2, Zr3Au2Al, Ni2Zn3Si